## Polymorphs of Li3Cr2P5O18 (calculated, ±18 kJ/mol)

A) P-1, 295.1 Å³ per formula unit, energy above the lowest 0.0 kJ/mol; a = 6.344 Å, b = 9.337 Å, c = 10.057 Å, α = 96.7 °, β = 92.5 °, γ = 92.8 °
   Li: 4 to 5 O at 1.81–2.43 Å
   Cr: 6 O at 1.81–2.11 Å
   P: 4 O at 1.47–1.61 Å
   O: 1 to 2 P at 1.47–1.61 Å, 0 to 1 Cr at 1.81–2.11 Å, 0 to 2 Li at 1.81–2.43 Å
B) P-1, 296.7 Å³ per formula unit, energy above the lowest 14.2 kJ/mol; a = 6.323 Å, b = 9.348 Å, c = 10.098 Å, α = 95.2 °, β = 93.0 °, γ = 91.5 °
   Li: 4 to 5 O at 1.82–2.25 Å
   Cr: 6 O at 1.80–2.04 Å
   P: 4 O at 1.47–1.61 Å
   O: 1 to 2 P at 1.47–1.61 Å, 0 to 1 Cr at 1.80–2.04 Å, 0 to 2 Li at 1.82–2.25 Å


## Crystal structures (±1.2 kcal/mol per atom)

LiCrPO5
Space group P2_12_12_1 (No. 19), 32 atoms in the conventional cell
Cell: a = 5.933 Å, b = 7.470 Å, c = 7.517 Å
Li ×4 at 0.5018 0.3794 0.6635; neighbours 4 O at 1.79–1.98 Å
Cr ×4 at 0.2296 0.2543 0.0078; neighbours 6 O at 1.70–2.03 Å
P ×4 at 0.9991 0.3960 0.6692; neighbours 4 O at 1.47–1.59 Å
O ×4 at 0.4789 0.2399 0.4706; neighbours 1 P at 1.47 Å, 1 Li at 1.79 Å
O ×4 at 0.0070 0.3653 0.0979; neighbours 2 Cr at 1.70–2.03 Å, 1 Li at 1.97 Å
O ×4 at 0.7906 0.4016 0.7949; neighbours 1 P at 1.56 Å, 1 Cr at 1.92 Å, 1 Li at 1.98 Å
O ×4 at 0.2139 0.3794 0.7857; neighbours 1 P at 1.55 Å, 1 Cr at 1.92 Å, 1 Li at 1.94 Å
O ×4 at 0.4871 0.4087 0.0856; neighbours 1 P at 1.59 Å, 2 Cr at 2.00 Å
Volume 83.3 Å³ per formula unit, formation energy -430 kcal/mol

CsMg14BiO16
Space group Pm (No. 6), 32 atoms in the conventional cell
Cell: a = 4.117 Å, b = 8.214 Å, c = 11.679 Å, β = 95.24 °
Cs ×1 at 0.1108 0.0000 0.0649; neighbours 7 O at 2.81–3.89 Å
Mg ×1 at 0.9751 0.0000 0.5270; neighbours 6 O at 1.99–2.24 Å
Mg ×1 at 0.9740 0.5000 0.5245; neighbours 6 O at 2.02–2.19 Å
Mg ×2 at 0.5662 0.7656 0.8822; neighbours 5 O at 1.94–2.21 Å
Mg ×2 at 0.4742 0.7502 0.5254; neighbours 6 O at 2.05–2.21 Å
Mg ×1 at 0.5239 0.0000 0.7161; neighbours 6 O at 2.07–2.26 Å
Mg ×1 at 0.5214 0.5000 0.7076; neighbours 6 O at 2.04–2.39 Å
Mg ×1 at 0.4304 0.0000 0.3477; neighbours 5 O at 2.03–2.07 Å
Mg ×1 at 0.4266 0.5000 0.3429; neighbours 5 O at 2.06–2.08 Å
Mg ×2 at 0.0218 0.7494 0.7097; neighbours 6 O at 2.05–2.23 Å
Mg ×2 at 0.9273 0.7488 0.3449; neighbours 5 O at 2.05–2.07 Å
Bi ×1 at 0.0936 0.5000 0.9859; neighbours 4 O at 2.08–2.23 Å
O ×1 at 0.0192 0.0000 0.6983; neighbours 5 Mg at 1.99–2.07 Å
O ×1 at 0.0191 0.5000 0.6985; neighbours 5 Mg at 2.02–2.06 Å
O ×1 at 0.9255 0.0000 0.3341; neighbours 5 Mg at 2.06–2.24 Å, 1 Cs at 3.30 Å
O ×1 at 0.9249 0.5000 0.3364; neighbours 5 Mg at 2.05–2.19 Å
O ×2 at 0.5221 0.7479 0.7107; neighbours 6 Mg at 2.00–2.16 Å
O ×2 at 0.4248 0.7502 0.3352; neighbours 5 Mg at 2.06–2.21 Å, 1 Cs at 3.89 Å
O ×1 at 0.5723 0.0000 0.8993; neighbours 3 Mg at 1.94–2.13 Å, 2 Cs at 2.81–2.83 Å
O ×1 at 0.5747 0.5000 0.9131; neighbours 3 Mg at 2.21–2.39 Å, 2 Bi at 2.23 Å
O ×1 at 0.4738 0.0000 0.5219; neighbours 6 Mg at 2.03–2.26 Å
O ×1 at 0.4732 0.5000 0.5216; neighbours 6 Mg at 2.06–2.16 Å
O ×2 at 0.0710 0.7229 0.9004; neighbours 1 Bi at 2.08 Å, 3 Mg at 2.10–2.23 Å, 1 Cs at 2.97 Å
O ×2 at 0.9733 0.7496 0.5217; neighbours 6 Mg at 2.05–2.19 Å
Volume 393.3 Å³ per formula unit, formation energy -2039 kcal/mol

Na26Au40Ge15
Space group Imm2 (No. 44), 162 atoms in the conventional cell
Cell: a = 14.488 Å, b = 14.586 Å, c = 14.408 Å
Na ×8 at 0.8093 0.1891 0.1909; neighbours 4 Na at 2.99–3.48 Å, 9 Au at 3.06–3.30 Å, 3 Ge at 3.20–3.24 Å
Na ×8 at 0.6904 0.6897 0.3082; neighbours 4 Na at 2.99–3.48 Å, 9 Au at 3.06–3.31 Å, 3 Ge at 3.21–3.24 Å
Na ×4 at 0.0000 0.6972 0.4988; neighbours 10 Au at 3.04–3.16 Å, 2 Na at 3.04 Å, 3 Ge at 3.13–3.21 Å
Na ×2 at 0.0000 0.5000 0.2009; neighbours 9 Au at 2.99–3.20 Å, 2 Na at 3.10 Å, 4 Ge at 3.14–3.20 Å
Na ×2 at 0.5000 0.0000 0.3070; neighbours 5 Ge at 3.01–3.24 Å, 8 Au at 3.04–3.12 Å, 2 Na at 3.06 Å
Na ×4 at 0.6896 0.5000 0.9998; neighbours 2 Na at 2.92 Å, 10 Au at 3.06–3.20 Å, 3 Ge at 3.12–3.31 Å
Na ×4 at 0.8912 0.0000 0.3136; neighbours 4 Na at 2.93–3.48 Å, 9 Au at 3.05–3.43 Å, 3 Ge at 3.23–3.32 Å
Na ×4 at 0.6099 0.5000 0.1862; neighbours 4 Na at 2.92–3.48 Å, 9 Au at 3.04–3.37 Å, 3 Ge at 3.27–3.34 Å
Na ×8 at 0.3092 0.8898 0.9985; neighbours 4 Na at 3.04–3.46 Å, 8 Au at 3.04–3.38 Å, 4 Ge at 3.21–3.50 Å
Na ×4 at 0.5000 0.8052 0.3851; neighbours 7 Au at 3.04–3.27 Å, 4 Na at 3.06–3.42 Å, 5 Ge at 3.17–3.57 Å
Na ×4 at 0.0000 0.6941 0.1136; neighbours 7 Au at 3.05–3.25 Å, 4 Na at 3.10–3.43 Å, 5 Ge at 3.20–3.55 Å
Ge ×4 at 0.6980 0.0000 0.2024; neighbours 5 Au at 2.47–2.66 Å, 6 Na at 3.20–3.35 Å
Ge ×4 at 0.8063 0.5000 0.2984; neighbours 5 Au at 2.48–2.67 Å, 6 Na at 3.14–3.30 Å
Ge ×8 at 0.6997 0.1987 0.4998; neighbours 5 Au at 2.47–2.63 Å, 6 Na at 3.21–3.33 Å
Ge ×4 at 0.5000 0.7011 0.1916; neighbours 6 Au at 2.49–3.15 Å, 6 Na at 3.15–3.34 Å
Ge ×4 at 0.0000 0.7997 0.3080; neighbours 5 Au at 2.49–2.66 Å, 6 Na at 3.13–3.32 Å
Ge ×2 at 0.5000 0.0000 0.0980; neighbours 5 Au at 2.52–2.80 Å, 7 Na at 3.01–3.50 Å
Ge ×4 at 0.9047 0.5000 0.0004; neighbours 1 Ge at 2.76 Å, 4 Au at 2.79–2.80 Å, 7 Na at 3.11–3.57 Å
Au ×4 at 0.8376 0.0000 0.1042; neighbours 1 Ge at 2.47 Å, 6 Au at 2.80–3.02 Å, 5 Na at 3.06–3.12 Å
Au ×4 at 0.6640 0.5000 0.3945; neighbours 1 Ge at 2.48 Å, 6 Au at 2.81–3.02 Å, 5 Na at 3.04–3.10 Å
Au ×8 at 0.6029 0.3382 0.4994; neighbours 1 Ge at 2.47 Å, 6 Au at 2.79–2.98 Å, 5 Na at 3.05–3.08 Å
Au ×4 at 0.5000 0.6029 0.3331; neighbours 1 Ge at 2.49 Å, 6 Au at 2.82–3.00 Å, 5 Na at 3.04 Å
Au ×4 at 0.0000 0.8969 0.1656; neighbours 1 Ge at 2.49 Å, 6 Au at 2.84–3.01 Å, 5 Na at 3.05 Å
Au ×2 at 0.5000 0.5000 0.4987; neighbours 12 Au at 2.79–2.84 Å
Au ×8 at 0.5965 0.1416 0.1869; neighbours 3 Ge at 2.55–2.80 Å, 3 Au at 2.80–2.86 Å, 6 Na at 3.04–3.31 Å
Au ×8 at 0.9030 0.6445 0.3108; neighbours 2 Ge at 2.54–2.66 Å, 4 Au at 2.81–3.00 Å, 6 Na at 2.99–3.27 Å
Au ×8 at 0.6854 0.0959 0.6410; neighbours 3 Ge at 2.54–2.79 Å, 3 Au at 2.80–2.85 Å, 6 Na at 3.06–3.34 Å
Au ×8 at 0.6852 0.9037 0.3583; neighbours 3 Ge at 2.54–2.80 Å, 3 Au at 2.81–2.86 Å, 6 Na at 3.07–3.36 Å
Au ×8 at 0.6481 0.6919 0.0985; neighbours 2 Ge at 2.53–2.63 Å, 4 Au at 2.83–2.93 Å, 6 Na at 3.05–3.29 Å
Au ×8 at 0.1474 0.8104 0.4019; neighbours 2 Ge at 2.53–2.63 Å, 4 Au at 2.83–2.94 Å, 6 Na at 3.04–3.30 Å
Au ×4 at 0.0000 0.9069 0.5025; neighbours 5 Au at 2.72–2.94 Å, 7 Na at 3.06–3.43 Å, 1 Ge at 3.15 Å
Au ×2 at 0.0000 0.5000 0.4228; neighbours 1 Ge at 2.52 Å, 4 Au at 3.00 Å, 7 Na at 3.08–3.38 Å
Volume 1522.3 Å³ per formula unit, formation energy -432 kcal/mol

Pb3HCl4OF
Space group P1 (No. 1), 20 atoms in the conventional cell
Cell: a = 7.059 Å, b = 7.967 Å, c = 8.812 Å, α = 105.39 °, β = 103.36 °, γ = 93.04 °
H ×1 at 0.9903 0.7526 0.0276
H ×1 at 0.0076 0.2091 0.9647
Pb ×1 at 0.2660 0.8404 0.4048; neighbours 1 O at 2.29 Å, 2 F at 2.39–2.41 Å, 5 Cl at 3.04–3.45 Å
Pb ×1 at 0.7711 0.1927 0.6082; neighbours 1 O at 2.21 Å, 2 F at 2.67–2.76 Å, 5 Cl at 2.80–3.51 Å
Pb ×1 at 0.6306 0.8264 0.1043; neighbours 1 F at 2.64 Å, 6 Cl at 2.71–3.30 Å
Pb ×1 at 0.3724 0.2355 0.8793; neighbours 1 F at 2.51 Å, 5 Cl at 2.65–3.30 Å
Pb ×1 at 0.7059 0.6410 0.5119; neighbours 2 O at 2.06–2.08 Å, 1 F at 2.27 Å, 3 Cl at 2.44–3.43 Å
Pb ×1 at 0.2961 0.3662 0.4256; neighbours 2 O at 2.29–2.35 Å, 1 F at 2.71 Å, 4 Cl at 2.99–3.24 Å
Cl ×1 at 0.9140 0.0769 0.3167; neighbours 4 Pb at 2.71–3.27 Å
Cl ×1 at 0.9997 0.8333 0.6868; neighbours 3 Pb at 2.44–3.51 Å
Cl ×1 at 0.6547 0.9962 0.8765; neighbours 3 Pb at 2.73–3.38 Å
Cl ×1 at 0.3408 0.0288 0.1533; neighbours 4 Pb at 2.71–3.30 Å
Cl ×1 at 0.8775 0.5654 0.2901; neighbours 3 Pb at 2.49–3.30 Å
Cl ×1 at 0.1152 0.4287 0.7079; neighbours 3 Pb at 2.80–2.99 Å
Cl ×1 at 0.3426 0.5238 0.1557; neighbours 5 Pb at 2.93–3.43 Å
Cl ×1 at 0.6588 0.4561 0.8672; neighbours 3 Pb at 2.65–3.18 Å
O ×1 at 0.6301 0.3766 0.4812; neighbours 3 Pb at 2.08–2.29 Å
O ×1 at 0.4274 0.6623 0.5428; neighbours 3 Pb at 2.06–2.35 Å
F ×1 at 0.6089 0.8627 0.4067; neighbours 4 Pb at 2.27–2.76 Å
F ×1 at 0.3902 0.1252 0.5888; neighbours 4 Pb at 2.39–2.71 Å
Volume 230.7 Å³ per formula unit, formation energy -208 kcal/mol

Li9Mn7O16
Space group C2/m (No. 12), 64 atoms in the conventional cell
Cell: a = 19.250 Å, b = 2.812 Å, c = 10.449 Å, β = 98.71 °
Li ×4 at 0.1232 0.5000 0.1869; neighbours 6 O at 1.97–2.17 Å
Li ×4 at 0.3814 0.5000 0.0496; neighbours 6 O at 2.12–2.28 Å
Li ×4 at 0.1199 0.5000 0.6987; neighbours 6 O at 2.06–2.27 Å
Li ×4 at 0.3714 0.5000 0.5722; neighbours 5 O at 2.03–2.07 Å
Li ×2 at 0.5000 0.0000 0.0000; neighbours 6 O at 2.04–2.13 Å
Mn ×4 at 0.0058 0.0000 0.2376; neighbours 6 O at 1.78–2.14 Å, 2 Mn at 2.81 Å
Mn ×4 at 0.2512 0.0000 0.1249; neighbours 6 O at 1.92–2.22 Å, 2 Mn at 2.81 Å
Mn ×4 at 0.2459 0.0000 0.6244; neighbours 6 O at 1.92–2.28 Å, 2 Mn at 2.81 Å
Mn ×2 at 0.5000 0.0000 0.5000; neighbours 6 O at 1.93–2.23 Å, 2 Mn at 2.81 Å
O ×4 at 0.0599 0.5000 0.3333; neighbours 3 Mn at 1.94–2.23 Å, 3 Li at 2.07–2.10 Å
O ×4 at 0.3105 0.5000 0.2059; neighbours 3 Mn at 1.92–2.22 Å, 3 Li at 2.09–2.28 Å
O ×4 at 0.0581 0.0000 0.1109; neighbours 1 Mn at 1.78 Å, 5 Li at 1.97–2.18 Å
O ×4 at 0.3086 0.0000 0.9555; neighbours 3 Mn at 1.93–2.22 Å, 3 Li at 2.12 Å
O ×4 at 0.0539 0.5000 0.8363; neighbours 2 Mn at 1.90 Å, 4 Li at 2.06–2.13 Å
O ×4 at 0.3044 0.5000 0.7052; neighbours 3 Mn at 1.92–2.21 Å, 3 Li at 2.03–2.17 Å
O ×4 at 0.0505 0.0000 0.6009; neighbours 3 Mn at 1.93–2.14 Å, 2 Li at 2.10 Å
O ×4 at 0.3115 0.0000 0.4604; neighbours 3 Mn at 1.92–2.28 Å, 3 Li at 2.07–2.27 Å
Volume 279.6 Å³ per formula unit, formation energy -1603 kcal/mol

MgCoFe2Ti3P6O24
Space group R3 (No. 146), 111 atoms in the conventional cell
Cell: a = 8.626 Å, c = 20.988 Å
Mg ×3 at 0.0000 0.0000 0.1232; neighbours 6 O at 2.01–2.14 Å
Ti ×3 at 0.0000 0.0000 0.6440; neighbours 6 O at 1.84–2.05 Å
Ti ×3 at 0.0000 0.0000 0.8510; neighbours 6 O at 1.96–2.08 Å
Ti ×3 at 0.0000 0.0000 0.3645; neighbours 6 O at 1.98–2.08 Å, 1 Co at 2.56 Å, 1 Fe at 2.83 Å
Fe ×3 at 0.0000 0.0000 0.9909; neighbours 6 O at 2.16 Å
Fe ×3 at 0.0000 0.0000 0.4994; neighbours 6 O at 2.17–2.23 Å, 1 Ti at 2.83 Å
Co ×3 at 0.0000 0.0000 0.2427; neighbours 6 O at 2.04–2.08 Å, 1 Ti at 2.56 Å
P ×9 at 0.3645 0.3294 0.5787; neighbours 4 O at 1.53–1.55 Å
P ×9 at 0.3375 0.9614 0.4123; neighbours 4 O at 1.50–1.55 Å
O ×9 at 0.1867 0.1930 0.3037; neighbours 1 P at 1.55 Å, 1 Ti at 2.08 Å, 1 Co at 2.08 Å
O ×9 at 0.3458 0.4957 0.5847; neighbours 1 P at 1.53 Å, 1 Ti at 2.08 Å, 1 Fe at 2.16 Å
O ×9 at 0.4690 0.3251 0.5206; neighbours 1 P at 1.53 Å, 1 Co at 2.04 Å, 1 Mg at 2.14 Å
O ×9 at 0.1757 0.1635 0.5755; neighbours 1 P at 1.54 Å, 1 Ti at 2.05 Å, 1 Fe at 2.17 Å
O ×9 at 0.0258 0.2097 0.8049; neighbours 1 P at 1.50 Å, 1 Ti at 1.96 Å
O ×9 at 0.4970 0.1431 0.3963; neighbours 1 P at 1.52 Å, 1 Mg at 2.01 Å, 1 Fe at 2.17 Å
O ×9 at 0.1683 0.9786 0.4229; neighbours 1 P at 1.55 Å, 1 Ti at 1.98 Å, 1 Fe at 2.23 Å
O ×9 at 0.1966 0.0245 0.6874; neighbours 1 P at 1.55 Å, 1 Ti at 1.84 Å
Volume 450.8 Å³ per formula unit, formation energy -2172 kcal/mol


## Polymorphs of Cr4P3O12 (±12 kJ/mol)

A) P2_12_12_1, 225.9 Å³ per formula unit, relative energy 91.6 kJ/mol
   Cr: 4 to 6 O at 1.93–2.13 Å
   P: 4 O at 1.49–1.58 Å
   O: 1 P at 1.49–1.58 Å, 1 to 2 Cr at 1.93–2.13 Å

B) P1, 221.5 Å³ per formula unit, relative energy 0.0 kJ/mol
   Cr: 4 to 6 O at 1.95–2.51 Å
   P: 4 O at 1.49–1.57 Å
   O: 1 P at 1.49–1.57 Å, 1 to 2 Cr at 1.95–2.51 Å

C) P-1, 241.9 Å³ per formula unit, relative energy 66.2 kJ/mol
   Cr: 5 O at 1.88–2.44 Å
   P: 4 O at 1.48–1.57 Å
   O: 1 P at 1.48–1.57 Å, 1 to 2 Cr at 1.88–2.44 Å


## Polymorphs of Li4Cr7P6O24 (±30 kJ/mol)

A) Cm, 475.8 Å³ per formula unit, energy above the lowest 15.7 kJ/mol
   Li: 3 to 4 O at 1.83–2.34 Å
   Cr: 5 O at 2.00–2.29 Å
   P: 4 O at 1.49–1.58 Å
   O: 1 P at 1.49–1.58 Å, 0 to 2 Cr at 2.00–2.29 Å, 0 to 2 Li at 1.83–2.34 Å

B) P-1, 476.1 Å³ per formula unit, energy above the lowest 0.0 kJ/mol
   Li: 4 O at 1.87–2.26 Å
   Cr: 4 to 6 O at 2.00–2.31 Å
   P: 4 O at 1.52–1.55 Å
   O: 1 P at 1.52–1.55 Å, 0 to 2 Cr at 2.00–2.31 Å, 0 to 3 Li at 1.87–2.26 Å


## Polymorphs of CrPO10 (±1.9 kcal/mol)

1) P1, 188.0 Å³ per formula unit, relative energy 84.4 kcal/mol; a = 5.529 Å, b = 5.546 Å, c = 24.787 Å, α = 95.2 °, β = 96.1 °, γ = 91.7 °
   Cr: 4 O at 1.59–1.99 Å
   P: 4 O at 1.51–1.53 Å
   O: 0 to 1 Cr at 1.59–1.99 Å, 0 to 2 O at 1.18–1.32 Å, 0 to 1 P at 1.51–1.53 Å

2) Cc, 181.7 Å³ per formula unit, relative energy 29.9 kcal/mol; a = 9.227 Å, b = 6.515 Å, c = 24.436 Å, β = 98.2 °
   Cr: 4 to 5 O at 1.57–1.96 Å
   P: 4 O at 1.44–1.67 Å
   O: 0 to 2 O at 1.17–1.49 Å, 0 to 1 Cr at 1.57–1.96 Å, 0 to 1 P at 1.44–1.67 Å

3) P1, 197.1 Å³ per formula unit, relative energy 0.0 kcal/mol; a = 5.138 Å, b = 6.517 Å, c = 23.950 Å, α = 88.6 °, β = 87.0 °, γ = 79.9 °
   Cr: 4 to 5 O at 1.54–2.36 Å
   P: 4 O at 1.50–1.59 Å
   O: 0 to 1 Cr at 1.54–2.36 Å, 0 to 1 O at 1.20–1.23 Å, 0 to 1 P at 1.50–1.59 Å


## Polymorphs of Li2CrP3O10 (±10 kJ/mol)

1) P2_1/c, 225.4 Å³ per formula unit, energy above the lowest 0.0 kJ/mol; a = 12.202 Å, b = 7.631 Å, c = 9.765 Å, β = 97.4 °
   Li: 3 to 5 O at 1.86–2.32 Å
   Cr: 6 O at 1.90–2.03 Å
   P: 4 O at 1.48–1.64 Å
   O: 1 to 2 P at 1.48–1.64 Å, 0 to 1 Cr at 1.90–2.03 Å, 0 to 2 Li at 1.86–2.32 Å

2) C2/c, 185.6 Å³ per formula unit, energy above the lowest 34.8 kJ/mol; a = 14.247 Å, b = 7.006 Å, c = 9.463 Å, β = 128.2 °
   Li: 4 O at 1.82–2.03 Å
   Cr: 6 O at 1.92–2.10 Å
   P: 4 O at 1.47–1.65 Å
   O: 1 to 2 P at 1.47–1.65 Å, 0 to 1 Li at 1.82–2.03 Å, 0 to 1 Cr at 1.92–2.10 Å